Relaxed crystal structures (calculated, ±1.2 kcal/mol per atom)

### Rb5Pb6Cl16
Space group P4/mbm (No. 127), 54 atoms in the conventional cell
Cell: a = 11.876 Å, c = 10.664 Å
Rb ×4 at 0.1364 0.6364 0.5000; neighbours 10 Cl at 3.23–3.62 Å
Rb ×4 at 0.1166 0.6166 0.0000; neighbours 9 Cl at 3.20–3.77 Å
Rb ×2 at 0.0000 0.0000 0.0000; neighbours 8 Cl at 3.49 Å
Pb ×4 at 0.0000 0.0000 0.3521; neighbours 8 Cl at 2.96–3.17 Å
Pb ×8 at 0.6783 0.1783 0.2651; neighbours 8 Cl at 2.85–3.47 Å
Cl ×16 at 0.2016 0.0850 0.2182; neighbours 3 Pb at 2.87–3.47 Å, 3 Rb at 3.20–3.62 Å
Cl ×4 at 0.5000 0.0000 0.2767; neighbours 2 Pb at 3.00 Å, 4 Rb at 3.30–3.54 Å
Cl ×8 at 0.0898 0.2129 0.5000; neighbours 4 Pb at 3.01–3.17 Å, 2 Rb at 3.23–3.38 Å
Cl ×4 at 0.6590 0.1590 0.0000; neighbours 2 Pb at 2.85 Å, 3 Rb at 3.31–3.77 Å
Volume 752.0 Å³ per formula unit, formation energy -974 kcal/mol

### Na4FeO5
Space group P1 (No. 1), 20 atoms in the conventional cell
Cell: a = 4.772 Å, b = 7.122 Å, c = 7.151 Å, α = 90.21 °, β = 90.20 °, γ = 90.61 °
Na ×1 at 0.5107 0.8997 0.2970; neighbours 6 O at 2.24–2.79 Å
Na ×1 at 0.9913 0.4191 0.7967; neighbours 6 O at 2.22–2.50 Å
Na ×1 at 0.9987 0.2163 0.3860; neighbours 6 O at 2.26–2.96 Å
Na ×1 at 0.5068 0.7022 0.8943; neighbours 6 O at 2.22–2.85 Å
Na ×1 at 0.9967 0.8041 0.5989; neighbours 6 O at 2.26–2.62 Å
Na ×1 at 0.4982 0.2916 0.0719; neighbours 6 O at 2.25–2.51 Å
Na ×1 at 0.4952 0.1001 0.7058; neighbours 6 O at 2.31–2.65 Å
Na ×1 at 0.0027 0.6006 0.2093; neighbours 6 O at 2.25–2.86 Å
Fe ×1 at 0.0545 0.9776 0.0110; neighbours 5 O at 1.73–1.86 Å
Fe ×1 at 0.4456 0.5105 0.5166; neighbours 5 O at 1.73–1.87 Å
O ×1 at 0.4164 0.9873 0.0037; neighbours 1 Fe at 1.73 Å, 4 Na at 2.22–2.31 Å
O ×1 at 0.0838 0.5065 0.5050; neighbours 1 Fe at 1.73 Å, 4 Na at 2.22–2.26 Å
O ×1 at 0.0029 0.9242 0.2526; neighbours 1 Fe at 1.79 Å, 5 Na at 2.29–2.62 Å
O ×1 at 0.4984 0.4232 0.7464; neighbours 1 Fe at 1.78 Å, 5 Na at 2.25–2.51 Å
O ×1 at 0.5109 0.2748 0.4115; neighbours 1 Fe at 1.87 Å, 5 Na at 2.38–2.79 Å
O ×1 at 0.9971 0.7456 0.9264; neighbours 1 Fe at 1.78 Å, 5 Na at 2.27–2.50 Å
O ×1 at 0.5037 0.7519 0.5745; neighbours 1 Fe at 1.79 Å, 5 Na at 2.25–2.65 Å
O ×1 at 0.9866 0.2315 0.0521; neighbours 1 Fe at 1.86 Å, 5 Na at 2.27–2.86 Å
O ×1 at 0.9831 0.0815 0.7769; neighbours 1 Fe at 1.86 Å, 5 Na at 2.35–2.96 Å
O ×1 at 0.5165 0.5515 0.2634; neighbours 1 Fe at 1.87 Å, 5 Na at 2.30–2.85 Å
Volume 121.5 Å³ per formula unit, formation energy -333 kcal/mol

### MgH4N2
Space group I4_1/acd (No. 142), 224 atoms in the conventional cell, origin choice 2
Cell: a = 10.077 Å, c = 20.212 Å
Mg ×32 at 0.3730 0.8676 0.4365; neighbours 4 N at 2.07–2.09 Å
H ×32 at 0.6992 0.2973 0.8470; neighbours 1 N at 1.02 Å
H ×32 at 0.2063 0.6843 0.4021; neighbours 1 N at 1.02 Å
H ×32 at 0.7105 0.0582 0.7232; neighbours 1 N at 1.02 Å
H ×32 at 0.5589 0.1973 0.7733; neighbours 1 N at 1.02 Å
N ×32 at 0.5065 0.0157 0.6239; neighbours 2 H at 1.02 Å, 2 Mg at 2.08 Å
N ×16 at 0.0000 0.7500 0.5081; neighbours 2 H at 1.02 Å, 2 Mg at 2.07 Å
N ×16 at 0.7733 0.0000 0.7500; neighbours 2 H at 1.02 Å, 2 Mg at 2.09 Å
Volume 64.1 Å³ per formula unit, formation energy -91 kcal/mol